Crystal structures of PuO2 (computed, machine-learned potential, ±7 meV/atom)

a) P4_2/mnm, 45.3 Å³ per formula unit, relative energy 169 meV/atom; a = 5.051 Å, c = 3.554 Å
   Pu (0.000, 0.000, 0.000): 6 O at 2.22–2.23 Å
   O (0.311, 0.311, 0.000): 3 Pu at 2.22–2.23 Å

b) Fm-3m, 38.6 Å³ per formula unit, relative energy 0 meV/atom; a = 5.365 Å
   Pu (0.500, 0.000, 0.500): 8 O at 2.32 Å
   O (0.750, 0.250, 0.250): 4 Pu at 2.32 Å


Crystal structures of PuOs2

A) Fd-3m, 53.1 Å³ per formula unit, energy above the lowest 22 meV/atom; a = 7.519 Å; origin choice 2
   Pu (0.375, 0.875, 0.375): 12 Os at 3.12 Å, 4 Pu at 3.26 Å
   Os (0.000, 0.000, 0.500): 6 Os at 2.66 Å, 6 Pu at 3.12 Å
B) P6_3/mmc, 53.0 Å³ per formula unit, energy above the lowest 0 meV/atom; a = 5.300 Å, c = 8.714 Å
   Pu (0.333, 0.667, 0.432): 12 Os at 3.09–3.15 Å, 4 Pu at 3.17–3.28 Å
   Os (0.000, 0.000, 0.500): 6 Os at 2.68 Å, 6 Pu at 3.12 Å
   Os (0.830, 0.170, 0.250): 6 Os at 2.59–2.71 Å, 6 Pu at 3.09–3.15 Å


Crystal structures of PuPd3 (±0.6 kcal/mol)

1) I4/mmm, 69.1 Å³ per formula unit, energy above the lowest 8.6 kcal/mol
   Pu: 12 Pd at 2.90 Å, 4 Pu at 4.10 Å
   Pd: 8 Pd at 2.90 Å, 4 Pu at 2.90 Å
   Pd: 4 Pu at 2.90 Å, 8 Pd at 2.90 Å
2) Pm-3m, 68.5 Å³ per formula unit, energy above the lowest 0.0 kcal/mol
   Pu: 12 Pd at 2.89 Å, 6 Pu at 4.09 Å
   Pd: 8 Pd at 2.89 Å, 4 Pu at 2.89 Å